# Crystal structure (calculated, ±0.03 eV/atom)

RuClO2F6
Space group P2/c (No. 13), 20 atoms in the conventional cell
Cell: a = 7.046 Å, b = 5.620 Å, c = 9.753 Å, β = 133.79 °
Ru ×2 at 0.0000 0.9954 0.2500; neighbours 6 F at 1.84–1.88 Å
Cl ×2 at 0.5000 0.3742 0.2500; neighbours 2 O at 1.40 Å
O ×4 at 0.6430 0.4974 0.9200; neighbours 1 Cl at 1.40 Å
F ×4 at 0.1483 0.7621 0.7161; neighbours 1 Ru at 1.88 Å
F ×4 at 0.2945 0.9969 0.5087; neighbours 1 Ru at 1.85 Å
F ×4 at 0.1504 0.2342 0.7164; neighbours 1 Ru at 1.84 Å
Volume 139.4 Å³ per formula unit, formation energy -1.090 eV/atom